# Reaction energies between solids at 0 K (calculated, from a machine-learned potential)

Li2Se + 2 AgCl = 2 LiCl + Ag2Se   -186 ± 20 kJ/mol
2 AlBr3 + Gd2S3 = Al2S3 + 2 GdBr3   -110 ± 30 kJ/mol
Ag3N + AlCl3 = 3 AgCl + AlN   -305 ± 30 kJ/mol
Ca3N2 + Sc2Se3 = 3 CaSe + 2 ScN   -807 ± 30 kJ/mol
3 BaI2 + 2 GaCl3 = 3 BaCl2 + 2 GaI3   -170 ± 12 kJ/mol
MgI2 + SrTe = MgTe + SrI2   -18 ± 14 kJ/mol
Ga2S3 + La2Te3 = Ga2Te3 + La2S3   -98 ± 30 kJ/mol
3 K2S + Ga2Se3 = 3 K2Se + Ga2S3   -84 ± 40 kJ/mol
Be3N2 + Gd2O3 = 3 BeO + 2 GdN   -67 ± 30 kJ/mol
2 LaI3 + Nd2Te3 = La2Te3 + 2 NdI3   108 ± 40 kJ/mol

---

RbF + CsI -> RbI + CsF
Formation energies (kJ/mol): RbF -557.6; CsI -348.2; RbI -333.5; CsF -555.3.
ΔE = 1×(-333.5) + 1×(-555.3) − 1×(-557.6) − 1×(-348.2) ≈ 17 ± 3 kJ/mol

2 GaCl3 + La2S3 -> Ga2S3 + 2 LaCl3
Formation energies (kJ/mol): GaCl3 -522.1; La2S3 -1201.4; Ga2S3 -418.4; LaCl3 -1075.6.
ΔE = 1×(-418.4) + 2×(-1075.6) − 2×(-522.1) − 1×(-1201.4) ≈ -324 ± 30 kJ/mol

MgI2 + SrO -> MgO + SrI2
Formation energies (kJ/mol): MgI2 -367.5; SrO -593.2; MgO -603.7; SrI2 -567.8.
ΔE = 1×(-603.7) + 1×(-567.8) − 1×(-367.5) − 1×(-593.2) ≈ -211 ± 8 kJ/mol

3 CdF2 + Al2S3 -> 3 CdS + 2 AlF3
Formation energies (kJ/mol): CdF2 -705.4; Al2S3 -638.2; CdS -154.5; AlF3 -1515.1.
ΔE = 3×(-154.5) + 2×(-1515.1) − 3×(-705.4) − 1×(-638.2) ≈ -739 ± 30 kJ/mol

---

2 Na2Te + HfO2 ⟶ 2 Na2O + HfTe2
Formation energies (kcal/mol): Na2Te -77; HfO2 -268; Na2O -99; HfTe2 -69.
ΔE = 2×(-99) + 1×(-69) − 2×(-77) − 1×(-268) = 155 ± 6 kcal/mol

2 GdN + Lu2Te3 ⟶ Gd2Te3 + 2 LuN
Formation energies (kcal/mol): GdN -80.6; Lu2Te3 -181.9; Gd2Te3 -189.0; LuN -92.4.
ΔE = 1×(-189.0) + 2×(-92.4) − 2×(-80.6) − 1×(-181.9) ≈ -31 ± 7 kcal/mol

4 NaI + HfS2 ⟶ 2 Na2S + HfI4
Formation energies (kcal/mol): NaI -69.3; HfS2 -123.1; Na2S -88.8; HfI4 -118.6.
ΔE = 2×(-88.8) + 1×(-118.6) − 4×(-69.3) − 1×(-123.1) ≈ 104 ± 6 kcal/mol

3 MgF2 + 2 LuN ⟶ Mg3N2 + 2 LuF3
Formation energies (kcal/mol): MgF2 -269.4; LuN -92.4; Mg3N2 -104.6; LuF3 -402.3.
ΔE = 1×(-104.6) + 2×(-402.3) − 3×(-269.4) − 2×(-92.4) ≈ 84 ± 10 kcal/mol

2 CaO + ZrI4 ⟶ 2 CaI2 + ZrO2
Formation energies (kcal/mol): CaO -151.8; ZrI4 -119.1; CaI2 -128.4; ZrO2 -262.9.
ΔE = 2×(-128.4) + 1×(-262.9) − 2×(-151.8) − 1×(-119.1) ≈ -97 ± 3 kcal/mol

BaF2 + ZnBr2 ⟶ BaBr2 + ZnF2
Formation energies (kcal/mol): BaF2 -290; ZnBr2 -77; BaBr2 -179; ZnF2 -185.
ΔE = 1×(-179) + 1×(-185) − 1×(-290) − 1×(-77) = 3 ± 1 kcal/mol